Crystal structures (computed, ±0.05 eV/atom)

Ba2MgMn2P4O14
Space group P1 (No. 1), 23 atoms in the conventional cell
Cell: a = 5.290 Å, b = 7.541 Å, c = 9.520 Å, α = 97.82 °, β = 105.61 °, γ = 90.33 °
Ba ×1; neighbours 9 O at 2.66–3.39 Å
Ba ×1; neighbours 8 O at 2.62–3.29 Å
Mg ×1; neighbours 3 O at 1.99–2.12 Å
Mn ×1; neighbours 4 O at 2.12–2.33 Å
Mn ×1; neighbours 4 O at 2.08–2.42 Å
P ×1; neighbours 4 O at 1.51–1.61 Å
P ×1; neighbours 4 O at 1.50–1.61 Å
P ×1; neighbours 4 O at 1.49–1.60 Å
P ×1; neighbours 4 O at 1.49–1.61 Å
O ×1; neighbours 1 P at 1.55 Å, 1 Mg at 2.12 Å, 1 Mn at 2.21 Å, 1 Ba at 3.29 Å
O ×1; neighbours 1 P at 1.52 Å, 1 Mn at 2.16 Å, 1 Ba at 2.71 Å
O ×1; neighbours 1 P at 1.49 Å, 2 Ba at 2.69–2.87 Å
O ×1; neighbours 1 P at 1.49 Å, 2 Ba at 2.66–2.88 Å
O ×1; neighbours 1 P at 1.52 Å, 1 Mn at 2.12 Å, 1 Ba at 2.62 Å
O ×1; neighbours 1 P at 1.56 Å, 1 Mg at 1.99 Å, 1 Mn at 2.33 Å, 1 Ba at 3.39 Å
O ×1; neighbours 2 P at 1.60 Å
O ×1; neighbours 2 P at 1.61 Å
O ×1; neighbours 1 P at 1.52 Å, 1 Mn at 2.08 Å, 1 Ba at 2.72 Å
O ×1; neighbours 1 P at 1.52 Å, 1 Mn at 2.12 Å, 1 Ba at 2.82 Å
O ×1; neighbours 1 P at 1.54 Å, 1 Mg at 2.05 Å, 1 Mn at 2.42 Å
O ×1; neighbours 1 P at 1.51 Å, 1 Mn at 2.13 Å, 1 Ba at 2.94 Å
O ×1; neighbours 1 P at 1.50 Å, 3 Ba at 2.62–3.07 Å
O ×1; neighbours 1 P at 1.51 Å, 3 Ba at 2.68–2.96 Å
Volume 362.0 Å³ per formula unit, formation energy -2.633 eV/atom

Al3Si2O10
Space group P-1 (No. 2), 15 atoms in the conventional cell
Cell: a = 4.592 Å, b = 4.789 Å, c = 7.287 Å, α = 104.23 °, β = 103.19 °, γ = 100.85 °
Al ×2; neighbours 6 O at 1.84–1.92 Å
Al ×1; neighbours 6 O at 1.87–1.93 Å
Si ×2; neighbours 4 O at 1.62–1.65 Å
O ×2; neighbours 1 Si at 1.64 Å, 2 Al at 1.84–1.92 Å
O ×2; neighbours 1 Si at 1.63 Å, 2 Al at 1.89 Å
O ×2; neighbours 1 Si at 1.62 Å, 2 Al at 1.87–1.91 Å
O ×2; neighbours 1 Si at 1.65 Å, 1 Al at 1.93 Å
O ×2; neighbours 2 Al at 1.89 Å
Volume 146.1 Å³ per formula unit, formation energy -2.694 eV/atom

MgCd4Cu4H4As4O20
Space group P1 (No. 1), 37 atoms in the conventional cell
Cell: a = 5.833 Å, b = 7.693 Å, c = 9.537 Å, α = 89.74 °, β = 86.16 °, γ = 86.66 °
Mg ×1; neighbours 4 O at 1.96–1.99 Å
Cd ×1; neighbours 5 O at 2.16–2.53 Å
Cd ×1; neighbours 6 O at 2.28–2.54 Å
Cd ×1; neighbours 6 O at 2.24–2.58 Å
Cd ×1; neighbours 5 O at 2.25–2.37 Å
Cu ×1; neighbours 3 O at 1.91–2.20 Å
Cu ×1; neighbours 5 O at 1.90–2.40 Å
Cu ×1; neighbours 2 O at 1.88 Å
Cu ×1; neighbours 4 O at 1.88–2.09 Å
As ×1; neighbours 4 O at 1.67–1.71 Å
As ×1; neighbours 4 O at 1.68–1.72 Å
As ×1; neighbours 4 O at 1.66–1.73 Å
As ×1; neighbours 4 O at 1.68–1.70 Å
H ×1; neighbours 1 O at 0.97 Å
H ×1; neighbours 1 O at 0.98 Å
H ×1; neighbours 1 O at 0.97 Å
H ×1; neighbours 1 O at 0.98 Å
O ×1; neighbours 1 As at 1.69 Å, 1 Mg at 1.99 Å, 1 Cd at 2.53 Å
O ×1; neighbours 1 As at 1.70 Å, 2 Cd at 2.28–2.54 Å
O ×1; neighbours 1 As at 1.68 Å, 2 Cd at 2.26–2.37 Å
O ×1; neighbours 1 As at 1.68 Å, 1 Cd at 2.27 Å
O ×1; neighbours 1 As at 1.70 Å, 1 Cu at 1.93 Å, 1 Cd at 2.37 Å
O ×1; neighbours 1 As at 1.69 Å, 1 Cd at 2.28 Å, 1 Cu at 2.40 Å
O ×1; neighbours 1 As at 1.69 Å, 2 Cd at 2.32–2.36 Å
O ×1; neighbours 1 As at 1.68 Å, 1 Cd at 2.33 Å
O ×1; neighbours 1 As at 1.67 Å, 1 Cd at 2.17 Å
O ×1; neighbours 1 As at 1.68 Å, 1 Cd at 2.25 Å
O ×1; neighbours 1 As at 1.66 Å, 1 Cd at 2.26 Å
O ×1; neighbours 1 As at 1.70 Å, 1 Mg at 1.97 Å, 1 Cd at 2.34 Å
O ×1; neighbours 1 As at 1.71 Å, 2 Cu at 2.01–2.06 Å
O ×1; neighbours 1 As at 1.72 Å, 1 Mg at 1.96 Å, 1 Cd at 2.29 Å
O ×1; neighbours 1 As at 1.73 Å, 2 Cu at 2.04–2.09 Å, 1 Cd at 2.58 Å
O ×1; neighbours 1 As at 1.69 Å, 1 Cu at 2.20 Å, 1 Cd at 2.28 Å
O ×1; neighbours 1 H at 0.97 Å, 2 Cu at 1.88–1.91 Å, 1 Cd at 2.16 Å
O ×1; neighbours 1 H at 0.98 Å, 2 Cu at 1.89–1.91 Å, 1 Cd at 2.28 Å
O ×1; neighbours 1 H at 0.97 Å, 1 Cu at 1.89 Å, 1 Mg at 1.96 Å, 1 Cd at 2.24 Å
O ×1; neighbours 1 H at 0.98 Å, 2 Cu at 1.88–1.90 Å, 1 Cd at 2.30 Å
Volume 426.2 Å³ per formula unit, formation energy -1.379 eV/atom

Li3Fe4WO8
Space group Cm (No. 8), 32 atoms in the conventional cell
Cell: a = 10.079 Å, b = 6.075 Å, c = 5.990 Å, β = 125.31 °
Li ×4; neighbours 6 O at 2.01–2.24 Å
Li ×2; neighbours 6 O at 2.04–2.41 Å
Fe ×2; neighbours 6 O at 2.05–2.18 Å
Fe ×4; neighbours 6 O at 2.06–2.18 Å, 1 W at 2.73 Å
Fe ×2; neighbours 6 O at 2.06–2.15 Å, 1 W at 2.82 Å
W ×2; neighbours 6 O at 1.97–2.04 Å, 3 Fe at 2.73–2.82 Å
O ×2; neighbours 1 W at 2.00 Å, 3 Li at 2.10–2.24 Å, 2 Fe at 2.18 Å
O ×4; neighbours 1 W at 2.01 Å, 2 Li at 2.01–2.09 Å, 3 Fe at 2.09–2.18 Å
O ×2; neighbours 1 W at 1.97 Å, 3 Li at 2.04–2.17 Å, 2 Fe at 2.11 Å
O ×2; neighbours 4 Fe at 2.05–2.07 Å, 2 Li at 2.17 Å
O ×4; neighbours 2 Li at 2.01–2.41 Å, 1 W at 2.04 Å, 3 Fe at 2.12–2.15 Å
O ×2; neighbours 4 Fe at 2.05 Å, 2 Li at 2.24 Å
Volume 149.7 Å³ per formula unit, formation energy -1.817 eV/atom

Yb2HgGa
Space group Fm-3m (No. 225), 16 atoms in the conventional cell
Cell: a = 7.309 Å
Yb ×8; neighbours 4 Hg at 3.17 Å, 4 Ga at 3.17 Å, 6 Yb at 3.65 Å
Ga ×4; neighbours 8 Yb at 3.17 Å
Hg ×4; neighbours 8 Yb at 3.17 Å
Volume 97.6 Å³ per formula unit, formation energy -0.564 eV/atom

KVHO3
Space group Pnma (No. 62), 24 atoms in the conventional cell
Cell: a = 7.767 Å, b = 3.675 Å, c = 11.842 Å
K ×4; neighbours 9 O at 2.70–3.51 Å
V ×4; neighbours 5 O at 1.64–1.99 Å
H ×4
O ×4; neighbours 1 V at 1.64 Å, 3 K at 2.73–2.82 Å
O ×4; neighbours 3 V at 1.92–1.99 Å, 2 K at 3.37–3.51 Å
O ×4; neighbours 1 V at 1.67 Å, 4 K at 2.70–3.18 Å
Volume 84.5 Å³ per formula unit, formation energy -1.621 eV/atom

Kr3SbF11
Space group P-1 (No. 2), 30 atoms in the conventional cell
Cell: a = 7.987 Å, b = 8.518 Å, c = 8.930 Å, α = 68.91 °, β = 63.69 °, γ = 82.71 °
Sb ×2; neighbours 6 F at 1.87 Å
Kr ×2; neighbours 2 F at 1.79–2.05 Å
Kr ×2; neighbours 2 F at 1.80–2.04 Å
Kr ×2; neighbours 2 F at 1.88 Å
F ×2; neighbours 1 Kr at 1.80 Å
F ×2; neighbours 1 Kr at 1.89 Å
F ×2; neighbours 1 Kr at 1.88 Å
F ×2; neighbours 1 Sb at 1.88 Å
F ×2; neighbours 1 Sb at 1.89 Å
F ×2; neighbours 1 Sb at 1.88 Å
F ×2; neighbours 1 Sb at 1.87 Å
F ×2; neighbours 1 Sb at 1.88 Å
F ×2; neighbours 2 Kr at 2.04–2.05 Å
F ×2; neighbours 1 Sb at 1.88 Å
F ×2; neighbours 1 Kr at 1.79 Å
Volume 253.9 Å³ per formula unit, formation energy -0.929 eV/atom

Sr2DyMnO6
Space group Fm-3m (No. 225), 40 atoms in the conventional cell
Cell: a = 7.983 Å
Sr ×8; neighbours 12 O at 2.82 Å
Dy ×4; neighbours 6 O at 2.10 Å
Mn ×4; neighbours 6 O at 1.89 Å
O ×24; neighbours 1 Mn at 1.89 Å, 1 Dy at 2.10 Å, 4 Sr at 2.82 Å
Volume 127.2 Å³ per formula unit, formation energy -2.849 eV/atom

* * *

Crystal structures (±1.2 kcal/mol per atom)

### MgCd2Ti2O6
Space group R-3m (No. 166), 33 atoms in the conventional cell
Cell: a = 5.395 Å, c = 15.198 Å
Mg ×3 at 0.0000 0.0000 0.0000
Ti ×6 at 0.6667 0.3333 0.1510
Cd ×6 at 0.3333 0.6667 0.2589
O ×18 at 0.8359 0.1641 0.0852
Volume 127.7 Å³ per formula unit, formation energy -609 kcal/mol

### Sn2IF2
Space group Cmcm (No. 63), 20 atoms in the conventional cell
Cell: a = 4.277 Å, b = 10.669 Å, c = 9.823 Å
Sn ×8 at 0.5000 0.3738 0.0904
I ×4 at 0.5000 0.0688 0.2500
F ×8 at 0.0000 0.2869 0.0616
Volume 112.1 Å³ per formula unit, formation energy -165 kcal/mol

### MgCeNi4
Space group F-43m (No. 216), 24 atoms in the conventional cell
Cell: a = 7.010 Å
Ce ×4 at 0.2500 0.7500 0.2500
Mg ×4 at 0.5000 0.5000 0.5000
Ni ×16 at 0.8737 0.6263 0.3737
Volume 86.1 Å³ per formula unit, formation energy -54 kcal/mol

### Zn3P2O12
Space group P2_1 (No. 4), 68 atoms in the conventional cell
Cell: a = 5.003 Å, b = 16.513 Å, c = 10.956 Å, β = 90.02 °
Zn ×2 at 0.0483 0.0049 0.3480
Zn ×2 at 0.4519 0.4949 0.8457
Zn ×2 at 0.4628 0.0033 0.6448
Zn ×2 at 0.0374 0.4969 0.1424
Zn ×2 at 0.5250 0.2932 0.3997
Zn ×2 at 0.9754 0.2070 0.9008
P ×2 at 0.5404 0.1034 0.3991
P ×2 at 0.9599 0.3964 0.8969
P ×2 at 0.9847 0.9028 0.6038
P ×2 at 0.5159 0.5973 0.1014
O ×2 at 0.4448 0.1870 0.3591
O ×2 at 0.0554 0.3128 0.8572
O ×2 at 0.1106 0.8224 0.6382
O ×2 at 0.3902 0.6778 0.1354
O ×2 at 0.8403 0.0960 0.3913
O ×2 at 0.6600 0.4039 0.8892
O ×2 at 0.6741 0.8979 0.6223
O ×2 at 0.8263 0.6023 0.1205
O ×2 at 0.4106 0.0408 0.3084
O ×2 at 0.0895 0.4590 0.8061
O ×2 at 0.0892 0.9699 0.6921
O ×2 at 0.4108 0.5304 0.1898
O ×2 at 0.5592 0.0742 0.0266
O ×2 at 0.9392 0.4258 0.5241
O ×2 at 0.9334 0.9158 0.9755
O ×2 at 0.5661 0.5843 0.4734
O ×2 at 0.8504 0.1966 0.1130
O ×2 at 0.6479 0.3042 0.6108
O ×2 at 0.1310 0.2453 0.5246
O ×2 at 0.3647 0.2554 0.0258
O ×2 at 0.0381 0.1345 0.1476
O ×2 at 0.4570 0.3649 0.6472
O ×2 at 0.9451 0.7132 0.7975
O ×2 at 0.5542 0.7859 0.2993
Volume 226.3 Å³ per formula unit, formation energy -550 kcal/mol

### Na4V2C4SO16
Space group Fddd (No. 70), 216 atoms in the conventional cell, origin choice 2
Cell: a = 13.557 Å, b = 13.571 Å, c = 14.200 Å
Na ×16 at 0.1250 0.4154 0.6250
Na ×16 at 0.9161 0.6250 0.6250
V ×16 at 0.7500 0.2500 0.0000
C ×32 at 0.9675 0.4651 0.7917
S ×8 at 0.8750 0.8750 0.8750
O ×32 at 0.9858 0.3938 0.7348
O ×32 at 0.8114 0.9387 0.8164
O ×32 at 0.0233 0.4777 0.8632
O ×32 at 0.1462 0.2744 0.7248
Volume 326.6 Å³ per formula unit, formation energy -1198 kcal/mol

### CaCoSn2O7
Space group P-1 (No. 2), 88 atoms in the conventional cell
Cell: a = 7.378 Å, b = 10.433 Å, c = 14.193 Å, α = 89.85 °, β = 89.63 °, γ = 70.57 °
Ca ×2 at 0.9054 0.7711 0.5263
Ca ×2 at 0.7400 0.9571 0.8660
Ca ×2 at 0.2533 0.5390 0.3789
Ca ×2 at 0.9069 0.2758 0.9808
Co ×2 at 0.4198 0.0839 0.6809
Co ×2 at 0.5831 0.4156 0.1767
Co ×2 at 0.1062 0.2461 0.7922
Co ×2 at 0.8992 0.2522 0.2863
Sn ×2 at 0.2488 0.9171 0.8632
Sn ×2 at 0.6387 0.6802 0.0161
Sn ×2 at 0.6400 0.1708 0.4862
Sn ×2 at 0.5821 0.7732 0.6989
Sn ×2 at 0.4081 0.7295 0.2049
Sn ×2 at 0.0765 0.4527 0.1507
Sn ×2 at 0.9349 0.0478 0.6445
Sn ×2 at 0.7460 0.5925 0.3610
O ×2 at 0.0998 0.9499 0.0027
O ×2 at 0.8568 0.5682 0.4929
O ×2 at 0.0227 0.9168 0.7889
O ×2 at 0.9795 0.5870 0.2840
O ×2 at 0.1755 0.1193 0.8823
O ×2 at 0.8389 0.3826 0.3707
O ×2 at 0.3184 0.9071 0.2815
O ×2 at 0.6791 0.5952 0.7731
O ×2 at 0.8755 0.1396 0.3846
O ×2 at 0.1203 0.3634 0.8892
O ×2 at 0.8573 0.8773 0.3134
O ×2 at 0.6015 0.7916 0.4195
O ×2 at 0.1300 0.6278 0.8199
O ×2 at 0.1830 0.7623 0.4269
O ×2 at 0.8067 0.7425 0.9247
O ×2 at 0.1930 0.0050 0.4670
O ×2 at 0.7845 0.5019 0.9603
O ×2 at 0.5459 0.1672 0.9103
O ×2 at 0.4689 0.3303 0.4149
O ×2 at 0.3400 0.2408 0.7508
O ×2 at 0.6620 0.2600 0.2476
O ×2 at 0.4890 0.4270 0.7007
O ×2 at 0.5269 0.0610 0.2119
O ×2 at 0.8496 0.2793 0.8174
O ×2 at 0.1583 0.2111 0.3089
O ×2 at 0.4775 0.4278 0.8888
O ×2 at 0.5130 0.0727 0.3940
O ×2 at 0.6120 0.2696 0.0734
Volume 128.8 Å³ per formula unit, formation energy -460 kcal/mol